Relaxed crystal structures (calculated, ±0.03 eV per atom)

### N3Se2O8
Space group P1 (No. 1), 26 atoms in the conventional cell
Cell: a = 5.018 Å, b = 10.253 Å, c = 10.333 Å, α = 66.37 °, β = 86.33 °, γ = 89.73 °
Se ×1 at 0.8920 0.0685 0.5760; neighbours 4 O at 1.58–1.80 Å, 1 Se at 2.67 Å
Se ×1 at 0.1068 0.9318 0.4236; neighbours 4 O at 1.58–1.80 Å, 1 Se at 2.67 Å
Se ×1 at 0.4112 0.4323 0.4240; neighbours 4 O at 1.58–1.79 Å, 1 Se at 2.67 Å
Se ×1 at 0.5881 0.5681 0.5757; neighbours 4 O at 1.58–1.79 Å, 1 Se at 2.67 Å
N ×1 at 0.0680 0.2684 0.9037; neighbours 1 N at 1.10 Å
N ×1 at 0.9337 0.7308 0.0952; neighbours 1 N at 1.10 Å
N ×1 at 0.9324 0.3370 0.8269; neighbours 1 N at 1.10 Å
N ×1 at 0.0684 0.6626 0.1730; neighbours 1 N at 1.10 Å
N ×1 at 0.5695 0.1794 0.1878
N ×1 at 0.4305 0.8215 0.8124
O ×1 at 0.1036 0.1092 0.4179; neighbours 2 Se at 1.79 Å
O ×1 at 0.8951 0.8911 0.5817; neighbours 2 Se at 1.79 Å
O ×1 at 0.5834 0.3909 0.5819; neighbours 2 Se at 1.79 Å
O ×1 at 0.4159 0.6095 0.4179; neighbours 2 Se at 1.79 Å
O ×1 at 0.6067 0.1335 0.5371; neighbours 1 Se at 1.58 Å
O ×1 at 0.3920 0.8669 0.4625; neighbours 1 Se at 1.58 Å
O ×1 at 0.1176 0.3666 0.4645; neighbours 1 Se at 1.58 Å
O ×1 at 0.8817 0.6337 0.5352; neighbours 1 Se at 1.58 Å
O ×1 at 0.0446 0.0725 0.7032; neighbours 1 Se at 1.58 Å
O ×1 at 0.9541 0.9278 0.2964; neighbours 1 Se at 1.58 Å
O ×1 at 0.5986 0.4270 0.2979; neighbours 1 Se at 1.58 Å
O ×1 at 0.4008 0.5735 0.7018; neighbours 1 Se at 1.58 Å
O ×1 at 0.5770 0.0345 0.9526; neighbours 1 O at 1.21 Å
O ×1 at 0.4276 0.9627 0.0518; neighbours 1 O at 1.21 Å
O ×1 at 0.6193 0.5100 0.9871; neighbours 1 O at 1.21 Å
O ×1 at 0.3813 0.4904 0.0122; neighbours 1 O at 1.21 Å
Volume 243.0 Å³ per formula unit, formation energy 1.39 eV per formula unit

---

### Zn3Sn3NSe9O4
Space group P1 (No. 1), 20 atoms in the conventional cell
Cell: a = 7.132 Å, b = 7.445 Å, c = 9.499 Å, α = 104.39 °, β = 104.53 °, γ = 106.90 °
Zn ×1 at 0.6144 0.9948 0.4250; neighbours 1 O at 2.03 Å, 2 Se at 2.46–2.50 Å
Zn ×1 at 0.7962 0.7832 0.9583; neighbours 1 N at 1.99 Å, 3 Se at 2.42–2.68 Å
Zn ×1 at 0.1655 0.2901 0.6361; neighbours 4 O at 1.95–2.18 Å, 1 Se at 2.55 Å
Sn ×1 at 0.5856 0.5299 0.5501; neighbours 4 Se at 2.49–2.64 Å
Sn ×1 at 0.2612 0.4347 0.1099; neighbours 1 O at 2.24 Å, 3 Se at 2.83–3.01 Å
Sn ×1 at 0.8286 0.5830 0.2388; neighbours 3 Se at 2.51–2.60 Å
Se ×1 at 0.0858 0.7309 0.1214; neighbours 1 Zn at 2.45 Å, 2 Sn at 2.51–2.83 Å
Se ×1 at 0.3597 0.1637 0.3634; neighbours 1 O at 1.76 Å, 1 Sn at 2.60 Å
Se ×1 at 0.5585 0.4487 0.7875; neighbours 2 Zn at 2.42–2.55 Å, 1 Sn at 2.51 Å
Se ×1 at 0.1957 0.9421 0.8490; neighbours 1 N at 1.86 Å, 2 Se at 2.84–2.87 Å
Se ×1 at 0.9723 0.6430 0.5509; neighbours 1 O at 1.72 Å, 1 Sn at 2.64 Å, 1 Se at 2.84 Å
Se ×1 at 0.4038 0.7645 0.5221; neighbours 1 Zn at 2.46 Å, 1 Sn at 2.49 Å
Se ×1 at 0.5631 0.2253 0.1029; neighbours 2 Sn at 2.55–3.01 Å, 1 Se at 2.87 Å
Se ×1 at 0.8690 0.1341 0.7880; neighbours 2 O at 1.73 Å, 1 N at 1.79 Å
Se ×1 at 0.6058 0.7906 0.1691; neighbours 2 Zn at 2.50–2.68 Å, 2 Sn at 2.60–2.86 Å
N ×1 at 0.9575 0.9753 0.8786; neighbours 2 Se at 1.79–1.86 Å, 1 Zn at 1.99 Å
O ×1 at 0.2069 0.0989 0.4761; neighbours 1 Se at 1.76 Å, 1 Zn at 1.95 Å
O ×1 at 0.8791 0.0629 0.6035; neighbours 1 Se at 1.73 Å, 2 Zn at 2.03–2.13 Å
O ×1 at 0.9818 0.4108 0.5339; neighbours 1 Se at 1.72 Å, 1 Zn at 1.99 Å
O ×1 at 0.1037 0.3375 0.8530; neighbours 1 Se at 1.74 Å, 1 Zn at 2.18 Å, 1 Sn at 2.24 Å
Volume 438.1 Å³ per formula unit, formation energy -8.57 eV per formula unit

---

### Tb3NSe2O
Space group C2/m (No. 12), 28 atoms in the conventional cell
Cell: a = 15.395 Å, b = 3.902 Å, c = 9.630 Å, β = 97.03 °
Tb ×4 at 0.1095 0.5000 0.4464; neighbours 2 O at 2.28–2.30 Å, 2 N at 2.34 Å, 3 Se at 3.01–3.06 Å
Tb ×4 at 0.4559 0.5000 0.2379; neighbours 1 N at 2.22 Å, 2 O at 2.27 Å, 3 Se at 2.92–3.00 Å
Tb ×4 at 0.3013 0.5000 0.8266; neighbours 1 N at 2.16 Å, 5 Se at 2.84–3.16 Å
Se ×4 at 0.2885 0.5000 0.3506; neighbours 6 Tb at 2.84–3.06 Å
Se ×4 at 0.1286 0.5000 0.9729; neighbours 5 Tb at 2.86–3.16 Å
N ×4 at 0.4015 0.5000 0.6882; neighbours 4 Tb at 2.16–2.34 Å
O ×4 at 0.4647 0.0000 0.3597; neighbours 4 Tb at 2.27–2.30 Å
Volume 143.6 Å³ per formula unit, formation energy -17.68 eV per formula unit

---

### N2TeSeO10
Space group P1 (No. 1), 56 atoms in the conventional cell
Cell: a = 7.516 Å, b = 9.308 Å, c = 11.645 Å, α = 97.77 °, β = 91.99 °, γ = 91.34 °
Te ×1 at 0.4881 0.9563 0.0032; neighbours 6 O at 1.80–2.10 Å
Te ×1 at 0.0103 0.4356 0.9868; neighbours 6 O at 1.77–2.13 Å
Te ×1 at 0.7772 0.6775 0.5962; neighbours 6 O at 1.78–2.21 Å
Te ×1 at 0.7532 0.0312 0.5707; neighbours 6 O at 1.79–2.17 Å
Se ×1 at 0.3052 0.2499 0.1407; neighbours 4 O at 1.59–1.73 Å
Se ×1 at 0.7363 0.1589 0.8587; neighbours 4 O at 1.59–1.70 Å
Se ×1 at 0.7958 0.7137 0.8827; neighbours 4 O at 1.58–1.68 Å
Se ×1 at 0.2108 0.7552 0.1308; neighbours 4 O at 1.59–1.71 Å
N ×1 at 0.9556 0.4489 0.3291; neighbours 2 O at 1.16–1.43 Å
N ×1 at 0.2314 0.8605 0.5033; neighbours 1 O at 1.12 Å
N ×1 at 0.3319 0.5531 0.4654; neighbours 2 O at 1.14–1.60 Å
N ×1 at 0.3850 0.2065 0.4376; neighbours 2 O at 1.14–1.57 Å
N ×1 at 0.7881 0.1696 0.3277; neighbours 1 O at 1.08 Å
N ×1 at 0.2413 0.3152 0.7435; neighbours 1 O at 1.08 Å
N ×1 at 0.3254 0.7747 0.7434; neighbours 1 O at 1.08 Å
N ×1 at 0.6324 0.8005 0.2539; neighbours 1 O at 1.08 Å
O ×1 at 0.4798 0.2255 0.5612; neighbours 1 O at 1.42 Å, 1 N at 1.57 Å
O ×1 at 0.4250 0.5638 0.5918; neighbours 1 O at 1.41 Å, 1 N at 1.60 Å
O ×1 at 0.1176 0.9089 0.6244; neighbours 1 O at 1.39 Å
O ×1 at 0.8030 0.4928 0.3940; neighbours 1 N at 1.43 Å, 1 O at 1.45 Å
O ×1 at 0.3210 0.1160 0.0233; neighbours 1 Se at 1.73 Å, 1 Te at 1.96 Å
O ×1 at 0.9399 0.2353 0.8822; neighbours 1 Se at 1.67 Å, 1 Te at 2.13 Å
O ×1 at 0.6555 0.7784 0.9839; neighbours 1 Se at 1.67 Å, 1 Te at 2.10 Å
O ×1 at 0.0478 0.6365 0.0710; neighbours 1 Se at 1.70 Å, 1 Te at 2.00 Å
O ×1 at 0.4977 0.2979 0.1957; neighbours 1 Se at 1.59 Å
O ×1 at 0.7617 0.0200 0.7559; neighbours 1 Se at 1.66 Å, 1 Te at 2.17 Å
O ×1 at 0.6746 0.7133 0.7589; neighbours 1 Se at 1.68 Å, 1 Te at 2.06 Å
O ×1 at 0.1061 0.8850 0.1986; neighbours 1 Se at 1.59 Å
O ×1 at 0.1521 0.2075 0.2216; neighbours 1 Se at 1.59 Å
O ×1 at 0.5850 0.2683 0.8353; neighbours 1 Se at 1.59 Å
O ×1 at 0.9742 0.8081 0.8839; neighbours 1 Se at 1.58 Å
O ×1 at 0.3591 0.6741 0.1982; neighbours 1 Se at 1.60 Å
O ×1 at 0.7060 0.0817 0.9810; neighbours 1 Se at 1.70 Å, 1 Te at 2.03 Å
O ×1 at 0.2376 0.3796 0.0602; neighbours 1 Se at 1.70 Å, 1 Te at 2.00 Å
O ×1 at 0.2978 0.8046 0.0078; neighbours 1 Se at 1.71 Å, 1 Te at 1.99 Å
O ×1 at 0.8054 0.5413 0.9015; neighbours 1 Se at 1.65 Å, 1 Te at 2.13 Å
O ×1 at 0.2212 0.2031 0.7556; neighbours 1 N at 1.08 Å
O ×1 at 0.8254 0.1272 0.2409; neighbours 1 N at 1.08 Å
O ×1 at 0.7356 0.7379 0.2112; neighbours 1 N at 1.08 Å
O ×1 at 0.2554 0.6973 0.7877; neighbours 1 N at 1.08 Å
O ×1 at 0.4368 0.9427 0.8490; neighbours 1 Te at 1.81 Å
O ×1 at 0.8560 0.3897 0.0883; neighbours 1 Te at 1.77 Å
O ×1 at 0.5449 0.9685 0.1560; neighbours 1 Te at 1.80 Å
O ×1 at 0.1449 0.4641 0.8648; neighbours 1 Te at 1.82 Å
O ×1 at 0.6010 0.5176 0.5778; neighbours 1 O at 1.41 Å, 1 Te at 1.95 Å
O ×1 at 0.5032 0.0866 0.5953; neighbours 1 O at 1.42 Å, 1 Te at 1.98 Å
O ×1 at 0.7990 0.6485 0.4250; neighbours 1 O at 1.45 Å, 1 Te at 1.99 Å
O ×1 at 0.9414 0.8761 0.5896; neighbours 1 O at 1.39 Å, 2 Te at 2.07–2.21 Å
O ×1 at 0.6299 0.8349 0.5725; neighbours 2 Te at 1.90–2.03 Å
O ×1 at 0.7477 0.9981 0.4101; neighbours 1 Te at 1.85 Å
O ×1 at 0.9720 0.5933 0.6421; neighbours 1 Te at 1.78 Å
O ×1 at 0.8910 0.1917 0.6021; neighbours 1 Te at 1.79 Å
O ×1 at 0.4280 0.5194 0.3942; neighbours 1 N at 1.14 Å
O ×1 at 0.3662 0.0879 0.3980; neighbours 1 N at 1.14 Å
O ×1 at 0.0492 0.5423 0.3085; neighbours 1 N at 1.16 Å
O ×1 at 0.1364 0.8268 0.4272; neighbours 1 N at 1.12 Å
Volume 201.6 Å³ per formula unit, formation energy -3.95 eV per formula unit

---

### TmNSe2O11
Space group P-1 (No. 2), 30 atoms in the conventional cell
Cell: a = 4.614 Å, b = 7.089 Å, c = 13.127 Å, α = 95.23 °, β = 91.93 °, γ = 90.42 °
Tm ×2 at 0.3355 0.8184 0.6530; neighbours 9 O at 2.21–3.13 Å
Se ×2 at 0.6495 0.7066 0.4224; neighbours 4 O at 1.62–1.74 Å
Se ×2 at 0.8996 0.0055 0.8429; neighbours 3 O at 1.65–1.81 Å
N ×2 at 0.4327 0.2655 0.0731; neighbours 2 O at 1.15–1.50 Å
O ×2 at 0.6131 0.0024 0.7634; neighbours 1 Se at 1.65 Å, 1 Tm at 2.22 Å
O ×2 at 0.5443 0.3042 0.0003; neighbours 1 N at 1.15 Å
O ×2 at 0.1557 0.3651 0.4723; neighbours 1 O at 1.46 Å, 1 Se at 1.74 Å, 2 Tm at 2.97–3.13 Å
O ×2 at 0.8257 0.7878 0.6096; neighbours 1 O at 1.46 Å, 2 Tm at 2.36–2.40 Å
O ×2 at 0.8720 0.4330 0.7957; neighbours 1 O at 1.21 Å
O ×2 at 0.0985 0.8255 0.7972; neighbours 1 Se at 1.66 Å, 1 Tm at 2.21 Å
O ×2 at 0.0478 0.4527 0.8661; neighbours 1 O at 1.21 Å
O ×2 at 0.3519 0.7814 0.4738; neighbours 1 Se at 1.62 Å, 1 Tm at 2.35 Å
O ×2 at 0.6320 0.5102 0.3491; neighbours 1 Se at 1.62 Å, 1 Tm at 2.33 Å
O ×2 at 0.7540 0.9070 0.9535; neighbours 1 N at 1.50 Å, 1 Se at 1.81 Å
O ×2 at 0.8100 0.8749 0.3703; neighbours 1 Se at 1.62 Å, 1 Tm at 2.32 Å
Volume 213.7 Å³ per formula unit, formation energy -14.53 eV per formula unit

---

### V3NSe2O12
Space group P2_1 (No. 4), 36 atoms in the conventional cell
Cell: a = 7.049 Å, b = 11.599 Å, c = 7.171 Å, β = 119.08 °
V ×2 at 0.2981 0.2800 0.1561; neighbours 6 O at 1.63–2.13 Å
V ×2 at 0.8251 0.2856 0.6135; neighbours 6 O at 1.64–2.35 Å
V ×2 at 0.3751 0.2802 0.7143; neighbours 6 O at 1.65–2.21 Å
Se ×2 at 0.8349 0.0015 0.1673; neighbours 3 O at 1.69 Å
Se ×2 at 0.4998 0.5659 0.5013; neighbours 3 O at 1.70 Å
N ×2 at 0.8439 0.4660 0.1643
O ×2 at 0.3027 0.4387 0.0768; neighbours 1 Se at 1.70 Å, 1 V at 1.93 Å
O ×2 at 0.9161 0.4391 0.7271; neighbours 1 Se at 1.70 Å, 1 V at 1.93 Å
O ×2 at 0.2804 0.4390 0.6990; neighbours 1 Se at 1.69 Å, 1 V at 1.94 Å
O ×2 at 0.3941 0.1284 0.2527; neighbours 1 Se at 1.71 Å, 1 V at 1.89 Å
O ×2 at 0.7467 0.1309 0.6320; neighbours 1 Se at 1.70 Å, 1 V at 1.90 Å
O ×2 at 0.3567 0.1285 0.6059; neighbours 1 Se at 1.70 Å, 1 V at 1.90 Å
O ×2 at 0.2666 0.3186 0.3759; neighbours 2 V at 1.75–2.21 Å
O ×2 at 0.6301 0.3180 0.3732; neighbours 2 V at 1.64–2.13 Å
O ×2 at 0.6154 0.3120 0.7415; neighbours 2 V at 1.65–2.11 Å
O ×2 at 0.0477 0.2514 0.9800; neighbours 2 V at 1.63–2.35 Å
O ×2 at 0.0395 0.2567 0.5851; neighbours 2 V at 1.65–2.10 Å
O ×2 at 0.4202 0.2513 0.9590; neighbours 2 V at 1.66–2.01 Å
Volume 256.2 Å³ per formula unit, formation energy -23.05 eV per formula unit

* * *

Relaxed crystal structure

### YNSe2O11
Space group P2_12_12_1 (No. 19), 60 atoms in the conventional cell
Cell: a = 6.140 Å, b = 7.090 Å, c = 21.504 Å
Y ×4 at 0.7086 0.5280 0.6500
Se ×4 at 0.5095 0.4591 0.8038
Se ×4 at 0.9629 0.6821 0.7885
N ×4 at 0.2504 0.7711 0.9476
O ×4 at 0.3975 0.8783 0.7643
O ×4 at 0.4747 0.7720 0.6500
O ×4 at 0.2556 0.0803 0.6665
O ×4 at 0.1605 0.2344 0.7785
O ×4 at 0.9678 0.8907 0.8236
O ×4 at 0.4482 0.7008 0.4096
O ×4 at 0.1746 0.5141 0.1031
O ×4 at 0.5474 0.7003 0.4579
O ×4 at 0.2133 0.6619 0.9889
O ×4 at 0.2750 0.0503 0.4538
O ×4 at 0.3157 0.7178 0.8938
Volume 234.0 Å³ per formula unit, formation energy −13.76 eV per formula unit